## Relaxed crystal structure (calculated, machine-learned potential, ±0.7 kcal/mol per atom)

### CaSb2O6
Space group P-31m (No. 162), 9 atoms in the conventional cell
Cell: a = 5.229 Å, c = 4.994 Å
Ca ×1 at 0.0000 0.0000 0.0000
Sb ×2 at 0.3333 0.6667 0.5000
O ×6 at 0.3691 0.3691 0.7170
Volume 118.2 Å³ per formula unit, formation energy -451 kcal/mol


## Relaxed crystal structures (±3 kJ/mol per atom)

CaSb3O7
Space group P2_1 (No. 4), 44 atoms in the conventional cell
Cell: a = 5.495 Å, b = 9.969 Å, c = 11.498 Å, β = 90.41 °
Ca ×2; neighbours 7 O at 2.23–2.60 Å
Ca ×2; neighbours 6 O at 2.29–2.66 Å
Sb ×2; neighbours 3 O at 1.95–1.97 Å
Sb ×2; neighbours 6 O at 1.93–2.16 Å
Sb ×2; neighbours 5 O at 1.90–2.02 Å
Sb ×2; neighbours 5 O at 1.86–1.98 Å
Sb ×2; neighbours 4 O at 1.96–2.22 Å
Sb ×2; neighbours 4 O at 2.00–2.46 Å
O ×2; neighbours 2 Sb at 1.96–2.01 Å, 1 Ca at 2.45 Å
O ×2; neighbours 2 Sb at 1.95–2.00 Å, 1 Ca at 2.45 Å
O ×2; neighbours 2 Sb at 1.94–2.02 Å, 1 Ca at 2.66 Å
O ×2; neighbours 2 Sb at 1.95–1.98 Å, 1 Ca at 2.36 Å
O ×2; neighbours 2 Sb at 1.90–2.46 Å, 1 Ca at 2.32 Å
O ×2; neighbours 2 Sb at 1.92–2.22 Å, 1 Ca at 2.39 Å
O ×2; neighbours 2 Sb at 1.94–2.02 Å
O ×2; neighbours 2 Sb at 1.95–1.97 Å, 1 Ca at 2.56 Å
O ×2; neighbours 1 Sb at 1.86 Å, 1 Ca at 2.45 Å
O ×2; neighbours 2 Sb at 1.94–2.16 Å, 1 Ca at 2.60 Å
O ×2; neighbours 2 Sb at 1.94–2.02 Å, 1 Ca at 2.26 Å
O ×2; neighbours 2 Sb at 1.97–2.05 Å, 1 Ca at 2.31 Å
O ×2; neighbours 2 Sb at 1.93–2.08 Å, 1 Ca at 2.23 Å
O ×2; neighbours 2 Sb at 1.95–2.15 Å, 1 Ca at 2.29 Å
Volume 157.5 Å³ per formula unit, formation energy -1942 kJ/mol

---

Ca2Sb2O7
Space group Imma (No. 74), 44 atoms in the conventional cell
Cell: a = 7.273 Å, b = 10.170 Å, c = 7.445 Å
Ca ×4; neighbours 8 O at 2.42–2.71 Å
Ca ×4; neighbours 8 O at 2.24–2.79 Å
Sb ×4; neighbours 6 O at 1.95 Å
Sb ×4; neighbours 6 O at 1.95–1.99 Å
O ×16; neighbours 2 Sb at 1.95–1.99 Å, 2 Ca at 2.48–2.71 Å
O ×4; neighbours 2 Sb at 1.96 Å, 2 Ca at 2.79 Å
O ×8; neighbours 1 Sb at 1.95 Å, 3 Ca at 2.24–2.42 Å
Volume 137.7 Å³ per formula unit, formation energy -2611 kJ/mol

---

CaSb2O6
Space group Pmn2_1 (No. 31), 18 atoms in the conventional cell
Cell: a = 7.616 Å, b = 5.442 Å, c = 5.327 Å
Ca ×2; neighbours 9 O at 2.28–3.11 Å
Sb ×4; neighbours 6 O at 1.94–1.99 Å
O ×4; neighbours 2 Sb at 1.94–1.96 Å, 1 Ca at 2.30 Å
O ×4; neighbours 2 Sb at 1.97 Å, 2 Ca at 2.52–2.64 Å
O ×2; neighbours 2 Sb at 1.97 Å, 2 Ca at 2.28–3.11 Å
O ×2; neighbours 2 Sb at 1.96 Å, 1 Ca at 2.36 Å
Volume 110.4 Å³ per formula unit, formation energy -1740 kJ/mol

---

Ca3Si4Sb2O14
Space group Cc (No. 9), 92 atoms in the conventional cell
Cell: a = 17.673 Å, b = 7.839 Å, c = 10.802 Å, β = 123.71 °
Ca ×4; neighbours 7 O at 2.30–2.97 Å
Ca ×4; neighbours 6 O at 2.25–2.55 Å
Ca ×4; neighbours 6 O at 2.23–3.09 Å
Si ×4; neighbours 4 O at 1.58–1.66 Å
Si ×4; neighbours 4 O at 1.58–1.71 Å
Si ×4; neighbours 4 O at 1.59–1.65 Å
Si ×4; neighbours 4 O at 1.59–1.66 Å
Sb ×4; neighbours 4 O at 1.95–2.29 Å
Sb ×4; neighbours 4 O at 2.02–2.16 Å
O ×4; neighbours 1 Si at 1.64 Å, 1 Sb at 2.04 Å, 1 Ca at 2.31 Å
O ×4; neighbours 2 Sb at 2.11 Å, 2 Ca at 2.33–2.51 Å
O ×4; neighbours 1 Si at 1.59 Å, 1 Sb at 2.29 Å, 1 Ca at 2.30 Å
O ×4; neighbours 1 Si at 1.64 Å, 1 Sb at 2.02 Å, 1 Ca at 2.51 Å
O ×4; neighbours 2 Si at 1.65–1.69 Å, 1 Ca at 2.79 Å
O ×4; neighbours 1 Si at 1.65 Å, 1 Sb at 2.11 Å, 1 Ca at 2.55 Å
O ×4; neighbours 2 Si at 1.66 Å, 1 Ca at 2.52 Å
O ×4; neighbours 2 Si at 1.64–1.66 Å, 1 Ca at 3.09 Å
O ×4; neighbours 2 Sb at 1.95–2.16 Å, 1 Ca at 2.37 Å
O ×4; neighbours 1 Si at 1.59 Å, 2 Ca at 2.30–2.37 Å
O ×4; neighbours 2 Si at 1.64–1.71 Å, 1 Ca at 2.48 Å
O ×4; neighbours 1 Si at 1.58 Å, 2 Ca at 2.25–2.46 Å
O ×4; neighbours 1 Si at 1.58 Å, 2 Ca at 2.32–2.97 Å
O ×4; neighbours 1 Si at 1.59 Å, 2 Ca at 2.23–2.36 Å
Volume 311.2 Å³ per formula unit, formation energy -6295 kJ/mol

---

SrCaSmSbO6
Space group F-43m (No. 216), 40 atoms in the conventional cell
Cell: a = 8.341 Å
Sr ×4; neighbours 12 O at 2.95 Å
Ca ×4; neighbours 12 O at 2.95 Å
Sm ×4; neighbours 6 O at 2.22 Å
Sb ×4; neighbours 6 O at 1.95 Å
O ×24; neighbours 1 Sb at 1.95 Å, 1 Sm at 2.22 Å, 2 Sr at 2.95 Å, 2 Ca at 2.95 Å
Volume 145.1 Å³ per formula unit, formation energy -2729 kJ/mol
Same arrangement of atoms: KLaGaBiO6, NaLaZrTiO6, NaNdZrTiO6, NaLaZrVO6

---

Sr2CaSbO6
Space group P2_1 (No. 4), 20 atoms in the conventional cell
Cell: a = 5.881 Å, b = 5.930 Å, c = 8.162 Å, β = 91.39 °
Sr ×2; neighbours 8 O at 2.47–3.20 Å
Sr ×2; neighbours 9 O at 2.49–3.37 Å
Ca ×2; neighbours 6 O at 2.22–2.40 Å
Sb ×2; neighbours 6 O at 1.93–2.03 Å
O ×2; neighbours 1 Sb at 1.94 Å, 1 Ca at 2.26 Å, 3 Sr at 2.47–3.08 Å
O ×2; neighbours 1 Sb at 2.03 Å, 1 Ca at 2.33 Å, 3 Sr at 2.77–2.83 Å
O ×2; neighbours 1 Sb at 2.02 Å, 1 Ca at 2.40 Å, 2 Sr at 2.51–2.54 Å
O ×2; neighbours 1 Sb at 1.93 Å, 1 Ca at 2.22 Å, 3 Sr at 2.49–3.37 Å
O ×2; neighbours 1 Sb at 1.98 Å, 1 Ca at 2.31 Å, 3 Sr at 2.52–2.87 Å
O ×2; neighbours 1 Sb at 1.97 Å, 1 Ca at 2.30 Å, 3 Sr at 2.54–3.20 Å
Volume 142.3 Å³ per formula unit, formation energy -2502 kJ/mol